Relaxed crystal structures (computed, ±1.2 kcal/mol per atom)

### RbMg14Sb
Space group P-6m2 (No. 187), 16 atoms in the conventional cell
Cell: a = 6.565 Å, c = 10.654 Å
Rb ×1 at 0.6667 0.3333 0.0000
Mg ×3 at 0.6764 0.8382 0.0000
Mg ×3 at 0.6543 0.8271 0.5000
Mg ×6 at 0.8386 0.1614 0.2667
Mg ×2 at 0.3333 0.6667 0.2429
Sb ×1 at 0.6667 0.3333 0.5000
Volume 397.6 Å³ per formula unit, formation energy 36 kcal/mol

### RbMg6Si
Space group Pm (No. 6), 8 atoms in the conventional cell
Cell: a = 6.338 Å, b = 4.126 Å, c = 8.420 Å, β = 99.82 °
Rb ×1 at 0.7177 0.5000 0.4423
Mg ×1 at 0.4013 0.0000 0.0696
Mg ×1 at 0.8923 0.0000 0.0899
Mg ×1 at 0.2390 0.0000 0.6212
Mg ×1 at 0.1032 0.5000 0.8737
Mg ×1 at 0.6044 0.5000 0.8429
Mg ×1 at 0.1857 0.5000 0.2921
Si ×1 at 0.8565 0.0000 0.7682
Volume 216.9 Å³ per formula unit, formation energy 26 kcal/mol